Relaxed crystal structures (calculated, ±0.7 kcal/mol per atom)

### Na4MgHf3Si3S3O24
Space group P1 (No. 1), 114 atoms in the conventional cell
Cell: a = 8.858 Å, b = 8.861 Å, c = 22.815 Å, α = 90.12 °, β = 90.08 °, γ = 119.98 °
Na: neighbours 6 to 7 O at 2.23–3.03 Å
Hf: neighbours 6 O at 1.90–2.29 Å
Mg: neighbours 5 to 6 O at 1.94–2.30 Å
Si: neighbours 4 O at 1.57–1.68 Å
S: neighbours 4 O at 1.44–1.50 Å
O: neighbours 0 to 1 Si at 1.57–1.68 Å, 0 to 1 Mg at 1.94–2.30 Å, 0 to 3 Na at 2.23–3.03 Å, 0 to 1 S at 1.44–1.50 Å, 0 to 1 Hf at 1.90–2.29 Å
Volume 517.1 Å³ per formula unit, formation energy -2358 kcal/mol

### Na6Mg2Hf6Si5S7O48
Space group P1 (No. 1), 222 atoms in the conventional cell
Cell: a = 8.828 Å, b = 15.266 Å, c = 22.705 Å, α = 89.83 °, β = 89.87 °, γ = 89.86 °
Na: neighbours 4 to 8 O at 2.23–3.01 Å
Hf: neighbours 6 O at 1.90–2.28 Å
Mg: neighbours 6 O at 1.88–2.42 Å
Si: neighbours 4 O at 1.56–1.67 Å
S: neighbours 4 O at 1.43–1.51 Å
O: neighbours 0 to 1 S at 1.43–1.51 Å, 0 to 1 Hf at 1.90–2.28 Å, 0 to 1 Si at 1.56–1.67 Å, 0 to 3 Na at 2.23–3.01 Å, 0 to 1 Mg at 1.88–2.42 Å
Volume 1019.9 Å³ per formula unit, formation energy -4463 kcal/mol

Relaxed crystal structures (±0.03 eV/atom)

### Na6Mg6Hf2SiS11O48
Space group P1 (No. 1), 222 atoms in the conventional cell
Cell: a = 8.668 Å, b = 15.030 Å, c = 21.969 Å, α = 89.72 °, β = 89.77 °, γ = 89.88 °
Na: neighbours 6 to 9 O at 2.22–3.03 Å
Hf: neighbours 6 O at 1.88–2.18 Å
Mg: neighbours 6 O at 1.90–2.23 Å
Si: neighbours 4 O at 1.57–1.68 Å
S: neighbours 4 O at 1.44–1.52 Å
O: neighbours 0 to 1 S at 1.44–1.52 Å, 0 to 1 Mg at 1.90–2.23 Å, 0 to 3 Na at 2.22–3.03 Å, 0 to 1 Si at 1.57–1.68 Å, 0 to 1 Hf at 1.88–2.18 Å
Volume 954.0 Å³ per formula unit, formation energy −2.280 eV/atom

### Na14Mg5Hf3Si6S6O48
Space group P1 (No. 1), 246 atoms in the conventional cell
Cell: a = 8.967 Å, b = 15.620 Å, c = 21.756 Å, α = 88.87 °, β = 89.62 °, γ = 89.91 °
Na: neighbours 5 to 9 O at 2.18–3.04 Å
Hf: neighbours 6 O at 1.91–2.36 Å
Mg: neighbours 4 to 6 O at 1.90–2.56 Å
Si: neighbours 4 O at 1.58–1.69 Å
S: neighbours 4 O at 1.43–1.52 Å
O: neighbours 0 to 1 Si at 1.58–1.69 Å, 0 to 1 Mg at 1.90–2.56 Å, 0 to 4 Na at 2.18–3.04 Å, 0 to 1 S at 1.43–1.52 Å, 0 to 1 Hf at 1.91–2.36 Å
Volume 1015.6 Å³ per formula unit, formation energy −2.563 eV/atom

### Na10Mg3Hf5Si6S6O48
Space group P1 (No. 1), 234 atoms in the conventional cell
Cell: a = 8.884 Å, b = 15.437 Å, c = 22.332 Å, α = 89.72 °, β = 89.79 °, γ = 89.97 °
Na: neighbours 4 to 8 O at 2.21–3.02 Å
Hf: neighbours 6 O at 1.93–2.35 Å
Mg: neighbours 5 to 6 O at 1.89–2.46 Å
Si: neighbours 4 O at 1.57–1.68 Å
S: neighbours 4 O at 1.43–1.51 Å
O: neighbours 0 to 1 Si at 1.57–1.68 Å, 0 to 1 Hf at 1.93–2.35 Å, 0 to 3 Na at 2.21–3.02 Å, 0 to 1 S at 1.43–1.51 Å, 0 to 1 Mg at 1.89–2.46 Å
Volume 1020.9 Å³ per formula unit, formation energy −2.648 eV/atom

### Na6MgHf3Si4S2O24
Space group P1 (No. 1), 120 atoms in the conventional cell
Cell: a = 8.970 Å, b = 8.980 Å, c = 22.512 Å, α = 89.98 °, β = 89.95 °, γ = 60.24 °
Na: neighbours 6 to 8 O at 2.27–3.04 Å
Hf: neighbours 6 O at 1.94–2.39 Å
Mg: neighbours 4 to 6 O at 1.91–2.33 Å
Si: neighbours 4 O at 1.57–1.65 Å
S: neighbours 4 O at 1.44–1.50 Å
O: neighbours 0 to 1 S at 1.44–1.50 Å, 0 to 1 Mg at 1.91–2.33 Å, 0 to 3 Na at 2.27–3.04 Å, 0 to 1 Si at 1.57–1.65 Å, 0 to 1 Hf at 1.94–2.39 Å
Volume 524.7 Å³ per formula unit, formation energy −2.809 eV/atom